Crystal structures (computed, from a machine-learned potential, ±5 kJ/mol per atom)

K2CaC2O6
Space group R-3m (No. 166), 33 atoms in the conventional cell
Cell: a = 5.346 Å, c = 17.982 Å
K ×6 at 0.3333 0.6667 0.4590; neighbours 9 O at 2.81–2.91 Å
Ca ×3 at 0.3333 0.6667 0.6667; neighbours 6 O at 2.31 Å
C ×6 at 0.0000 0.0000 0.4131; neighbours 3 O at 1.29 Å
O ×18 at 0.1388 0.2776 0.5864; neighbours 1 C at 1.29 Å, 1 Ca at 2.31 Å, 3 K at 2.81–2.91 Å
Volume 148.3 Å³ per formula unit, formation energy -2399 kJ/mol

K3CaCPO7
Space group P2_1/m (No. 11), 26 atoms in the conventional cell
Cell: a = 5.623 Å, b = 7.157 Å, c = 9.759 Å, β = 90.76 °
K ×2 at 0.2423 0.2500 0.4232; neighbours 6 O at 2.70–2.85 Å
K ×4 at 0.7448 0.0077 0.2377; neighbours 7 O at 2.66–3.00 Å
Ca ×2 at 0.2246 0.7500 0.1350; neighbours 6 O at 2.25–2.45 Å
P ×2 at 0.2900 0.2500 0.0867; neighbours 4 O at 1.54 Å
C ×2 at 0.2538 0.7500 0.4237; neighbours 3 O at 1.28 Å
O ×2 at 0.7365 0.2500 0.4450; neighbours 1 C at 1.28 Å, 4 K at 2.67–2.85 Å
O ×2 at 0.0509 0.7500 0.3600; neighbours 1 C at 1.29 Å, 1 Ca at 2.41 Å, 3 K at 2.70–2.78 Å
O ×2 at 0.4465 0.7500 0.3527; neighbours 1 C at 1.29 Å, 1 Ca at 2.45 Å, 3 K at 2.74–2.78 Å
O ×4 at 0.2292 0.0751 0.1717; neighbours 1 P at 1.54 Å, 1 Ca at 2.35 Å, 3 K at 2.76–3.00 Å
O ×2 at 0.5594 0.2500 0.0581; neighbours 1 P at 1.54 Å, 1 Ca at 2.25 Å, 2 K at 2.67 Å
O ×2 at 0.8469 0.7500 0.0506; neighbours 1 P at 1.54 Å, 1 Ca at 2.27 Å, 2 K at 2.66 Å
Volume 196.4 Å³ per formula unit, formation energy -3182 kJ/mol

Li3CaCPO7
Space group P-1 (No. 2), 26 atoms in the conventional cell
Cell: a = 4.757 Å, b = 7.084 Å, c = 8.878 Å, α = 97.10 °, β = 101.38 °, γ = 90.18 °
Li ×2 at 0.8302 0.6148 0.9077; neighbours 4 O at 1.88–2.01 Å
Li ×2 at 0.3061 0.9177 0.7684; neighbours 4 O at 1.85–2.06 Å
Li ×2 at 0.2667 0.5597 0.6933; neighbours 4 O at 1.94–2.04 Å
Ca ×2 at 0.8031 0.2359 0.6638; neighbours 7 O at 2.28–2.73 Å
P ×2 at 0.7385 0.7388 0.5964; neighbours 4 O at 1.53–1.55 Å
C ×2 at 0.6118 0.2612 0.9600; neighbours 3 O at 1.26–1.30 Å
O ×2 at 0.8424 0.3368 0.9330; neighbours 1 C at 1.30 Å, 2 Li at 1.88–2.01 Å, 1 Ca at 2.38 Å
O ×2 at 0.4450 0.7060 0.9030; neighbours 1 C at 1.29 Å, 3 Li at 1.94–2.06 Å
O ×2 at 0.4476 0.1609 0.8499; neighbours 1 C at 1.26 Å, 1 Li at 1.85 Å, 1 Ca at 2.68 Å
O ×2 at 0.9039 0.9225 0.6720; neighbours 1 P at 1.53 Å, 1 Li at 1.94 Å, 1 Ca at 2.28 Å
O ×2 at 0.8506 0.5764 0.6915; neighbours 1 P at 1.55 Å, 2 Li at 1.93–1.98 Å, 1 Ca at 2.40 Å
O ×2 at 0.4158 0.7615 0.5959; neighbours 1 P at 1.54 Å, 2 Li at 1.93–1.96 Å, 1 Ca at 2.34 Å
O ×2 at 0.2355 0.3096 0.5737; neighbours 1 P at 1.54 Å, 1 Li at 1.94 Å, 2 Ca at 2.43–2.73 Å
Volume 145.5 Å³ per formula unit, formation energy -3247 kJ/mol

CaMg6C
Space group Amm2 (No. 38), 16 atoms in the conventional cell
Cell: a = 3.480 Å, b = 5.695 Å, c = 19.690 Å
Ca ×2 at 0.0000 0.5000 0.7107; neighbours 10 Mg at 3.27–3.87 Å, 2 Ca at 3.48 Å
Mg ×4 at 0.0000 0.7451 0.9589; neighbours 1 C at 2.28 Å, 8 Mg at 2.79–3.48 Å
Mg ×4 at 0.5000 0.2303 0.5796; neighbours 2 C at 2.26 Å, 6 Mg at 2.62–3.48 Å, 2 Ca at 3.47 Å
Mg ×2 at 0.5000 0.5000 0.8516; neighbours 8 Mg at 2.96–3.48 Å, 2 Ca at 3.27 Å
Mg ×2 at 0.5000 0.0000 0.8104; neighbours 4 Mg at 2.96–3.48 Å, 4 Ca at 3.87 Å
C ×2 at 0.0000 0.0000 0.5502; neighbours 6 Mg at 2.26–2.28 Å
Volume 195.1 Å³ per formula unit, formation energy 233 kJ/mol

CaMg14C
Space group P1 (No. 1), 16 atoms in the conventional cell
Cell: a = 6.104 Å, b = 6.270 Å, c = 10.152 Å, α = 73.94 °, β = 88.93 °, γ = 78.56 °
Ca ×1 at 0.4574 0.0727 0.0330; neighbours 11 Mg at 3.30–3.91 Å
Mg ×1 at 0.9630 0.1138 0.1912; neighbours 1 C at 2.19 Å, 9 Mg at 2.99–3.30 Å, 2 Ca at 3.39–3.59 Å
Mg ×1 at 0.1538 0.3463 0.6756; neighbours 10 Mg at 3.01–3.43 Å, 1 Ca at 3.88 Å
Mg ×1 at 0.5657 0.5079 0.1742; neighbours 8 Mg at 2.98–3.19 Å, 2 Ca at 3.37–3.59 Å
Mg ×1 at 0.5868 0.9592 0.6944; neighbours 11 Mg at 3.07–3.39 Å, 1 Ca at 3.74 Å
Mg ×1 at 0.0507 0.6187 0.1584; neighbours 10 Mg at 3.01–3.38 Å
Mg ×1 at 0.1131 0.8633 0.6303; neighbours 1 C at 2.17 Å, 10 Mg at 2.93–3.24 Å
Mg ×1 at 0.8217 0.2706 0.4424; neighbours 1 C at 2.20 Å, 10 Mg at 2.99–3.33 Å
Mg ×1 at 0.8698 0.5164 0.9143; neighbours 10 Mg at 3.01–3.25 Å
Mg ×1 at 0.3287 0.1760 0.3914; neighbours 1 C at 2.20 Å, 11 Mg at 3.07–3.43 Å, 1 Ca at 3.91 Å
Mg ×1 at 0.6209 0.4543 0.6777; neighbours 10 Mg at 3.02–3.31 Å
Mg ×1 at 0.7982 0.7818 0.4233; neighbours 1 C at 2.20 Å, 10 Mg at 2.99–3.39 Å
Mg ×1 at 0.9492 0.0185 0.8924; neighbours 9 Mg at 3.01–3.31 Å, 2 Ca at 3.30–3.55 Å
Mg ×1 at 0.3154 0.6877 0.3957; neighbours 1 C at 2.19 Å, 10 Mg at 3.04–3.32 Å
Mg ×1 at 0.3434 0.6320 0.8967; neighbours 8 Mg at 2.93–3.17 Å, 2 Ca at 3.33–3.60 Å
C ×1 at 0.0621 0.9808 0.4092; neighbours 6 Mg at 2.17–2.20 Å
Volume 365.7 Å³ per formula unit, formation energy 119 kJ/mol

CaMg6C
Space group Amm2 (No. 38), 16 atoms in the conventional cell
Cell: a = 3.315 Å, b = 6.000 Å, c = 18.561 Å
Ca ×2 at 0.5000 0.0000 0.7906; neighbours 12 Mg at 3.17–3.93 Å, 2 Ca at 3.31 Å
Mg ×4 at 0.5000 0.2256 0.5919; neighbours 2 C at 2.26 Å, 8 Mg at 2.71–3.31 Å, 1 Ca at 3.93 Å
Mg ×2 at 0.5000 0.5000 0.8451; neighbours 8 Mg at 3.02–3.31 Å, 2 Ca at 3.17 Å
Mg ×4 at 0.0000 0.7463 0.9585; neighbours 1 C at 2.29 Å, 8 Mg at 2.96–3.31 Å, 2 Ca at 3.84 Å
Mg ×2 at 0.0000 0.5000 0.7092; neighbours 8 Mg at 3.02–3.31 Å, 4 Ca at 3.75 Å
C ×2 at 0.0000 0.0000 0.5531; neighbours 6 Mg at 2.26–2.29 Å
Volume 184.6 Å³ per formula unit, formation energy 215 kJ/mol